# Mixtures of solids and their lowest-energy products at 0 K (computed)

ThO2 + BeO: no products of lower energy found

3 SnI4 + 4 Er ⟶ 3 Sn + 4 ErI3
Formation energies (kcal/mol): SnI4 −49; Er 0; Sn 0; ErI3 −139.
ΔE = 3×(0) + 4×(−139) − 3×(−49) − 4×(0) = −409 ± 9 kcal/mol

3 ZrI4 + 4 Tl ⟶ 4 TlI + ZrI2 + 2 ZrI3
Formation energies (kcal/mol): ZrI4 −119.1; Tl 0.0; TlI −29.5; ZrI2 −71.9; ZrI3 −101.1.
ΔE = 4×(−29.5) + 1×(−71.9) + 2×(−101.1) − 3×(−119.1) − 4×(0.0) ≈ −35 ± 9 kcal/mol

* * *

# Crystal structures of ThO2 (±1.9 kJ/mol)

A) Pnma, 40.3 Å³ per formula unit, relative energy 36.6 kJ/mol; a = 6.120 Å, b = 3.727 Å, c = 7.063 Å
   Th (0.750, 0.250, 0.397): 9 O at 2.33–2.87 Å
   O (0.639, 0.250, 0.075): 4 Th at 2.35–2.39 Å
   O (0.480, 0.750, 0.340): 5 Th at 2.33–2.87 Å
B) Fm-3m, 43.2 Å³ per formula unit, relative energy 0.0 kJ/mol; a = 5.568 Å
   Th (0.000, 0.000, 0.500): 8 O at 2.41 Å
   O (0.250, 0.750, 0.250): 4 Th at 2.41 Å